# Crystal structure (computed, machine-learned potential, ±0.7 kcal/mol per atom)

### KBaPrWO6
Space group Pnnn (No. 48), 40 atoms in the conventional cell, origin choice 2
Cell: a = 8.453 Å, b = 8.464 Å, c = 8.484 Å
K ×2 at 0.2500 0.2500 0.7500; neighbours 12 O at 2.86–3.13 Å
K ×2 at 0.7500 0.2500 0.2500; neighbours 12 O at 2.88–3.11 Å
Ba ×2 at 0.2500 0.7500 0.2500; neighbours 12 O at 2.88–3.15 Å
Ba ×2 at 0.7500 0.7500 0.7500; neighbours 12 O at 2.90–3.13 Å
Pr ×4 at 0.5000 0.5000 0.5000; neighbours 6 O at 2.32 Å
W ×4 at 0.0000 0.0000 0.0000; neighbours 6 O at 1.92 Å
O ×8 at 0.0210 0.7741 0.0003; neighbours 1 W at 1.92 Å, 1 Pr at 2.33 Å, 2 Ba at 2.88–3.13 Å, 2 K at 2.88–3.13 Å
O ×8 at 0.9845 0.9993 0.7732; neighbours 1 W at 1.93 Å, 1 Pr at 2.32 Å, 2 Ba at 2.90 Å, 2 K at 3.09 Å
O ×8 at 0.7740 0.9790 0.0032; neighbours 1 W at 1.92 Å, 1 Pr at 2.32 Å, 2 K at 2.86–3.11 Å, 2 Ba at 2.90–3.15 Å
Volume 151.7 Å³ per formula unit, formation energy -672 kcal/mol

---

# Crystal structures (±5 kJ/mol per atom)

### Nd4Sb3
Space group I-43d (No. 220), 28 atoms in the conventional cell
Cell: a = 9.355 Å
Nd ×16 at 0.1781 0.8219 0.3219
Sb ×12 at 0.7500 0.3750 0.5000
Volume 204.7 Å³ per formula unit, formation energy -876 kJ/mol
Same arrangement of atoms: Ti4P3, Ho4Sb3, Ce4Bi3, La4Pb3

### Cu2SiTe3
Space group Cc (No. 9), 24 atoms in the conventional cell
Cell: a = 7.179 Å, b = 12.571 Å, c = 7.173 Å, β = 108.55 °
Cu ×4 at 0.0751 0.0864 0.9925
Cu ×4 at 0.5895 0.2453 0.9992
Si ×4 at 0.1007 0.4155 0.0158
Te ×4 at 0.4589 0.0815 0.1333
Te ×4 at 0.4654 0.4152 0.1171
Te ×4 at 0.9634 0.2545 0.1257
Volume 153.4 Å³ per formula unit, formation energy -92 kJ/mol

### Zr3Sn
Space group P6_3/mmc (No. 194), 8 atoms in the conventional cell
Cell: a = 6.269 Å, c = 5.125 Å
Zr ×6 at 0.3364 0.1682 0.7500
Sn ×2 at 0.6667 0.3333 0.2500
Volume 87.2 Å³ per formula unit, formation energy -168 kJ/mol
Same arrangement of atoms: PdHg3, K3Eu, Tc3Co, Ba3Pr

### NaPt
Space group P-6m2 (No. 187), 2 atoms in the conventional cell
Cell: a = 2.787 Å, c = 4.833 Å
Na ×1 at 0.3333 0.6667 0.5000
Pt ×1 at 0.0000 0.0000 0.0000
Volume 32.5 Å³ per formula unit, formation energy -13 kJ/mol
Same arrangement of atoms: PtAg, ScNb, LiPa, PmHf

### CsLi4B5O10
Space group P2_1/c (No. 14), 80 atoms in the conventional cell
Cell: a = 6.867 Å, b = 9.283 Å, c = 16.067 Å, β = 99.22 °
Cs ×4 at 0.9077 0.2015 0.3711
Li ×4 at 0.5318 0.7206 0.3194
Li ×4 at 0.4583 0.1465 0.5326
Li ×4 at 0.4985 0.4197 0.4275
Li ×4 at 0.7735 0.5945 0.4446
B ×4 at 0.9231 0.8015 0.3936
B ×4 at 0.7577 0.3735 0.1464
B ×4 at 0.4141 0.1142 0.3745
B ×4 at 0.7837 0.3580 0.5659
B ×4 at 0.6406 0.4992 0.2661
O ×4 at 0.7336 0.8162 0.3994
O ×4 at 0.4849 0.2199 0.4252
O ×4 at 0.6978 0.3753 0.2297
O ×4 at 0.9780 0.3158 0.5605
O ×4 at 0.7089 0.4782 0.5304
O ×4 at 0.6788 0.2633 0.6084
O ×4 at 0.0297 0.8857 0.3475
O ×4 at 0.3403 0.9903 0.4070
O ×4 at 0.5900 0.6200 0.2133
O ×4 at 0.6291 0.5141 0.3470
Volume 252.8 Å³ per formula unit, formation energy -5101 kJ/mol

### NiSe
Space group P4/nmm (No. 129), 4 atoms in the conventional cell, origin choice 2
Cell: a = 3.671 Å, c = 5.264 Å
Ni ×2 at 0.2500 0.7500 0.0000
Se ×2 at 0.7500 0.7500 0.7198
Volume 35.5 Å³ per formula unit, formation energy -56 kJ/mol
Same arrangement of atoms: FeSe, CuSe, CuI, AgI